Reactions of WO3 with oxides of the lanthanides (calculated, ±7 kcal/mol)

{"element": "La", "reaction": "3 La2O3 + WO3 -> La6WO12", "energy per formula unit of product (kcal/mol)": "-48"}
{"element": "Eu", "reaction": "3 Eu2O3 + WO3 -> Eu6WO12", "energy per formula unit of product (kcal/mol)": "-42"}
{"element": "Gd", "reaction": "3 Gd2O3 + WO3 -> Gd6WO12", "energy per formula unit of product (kcal/mol)": "-42"}
{"element": "Ho", "reaction": "3 Ho2O3 + WO3 -> Ho6WO12", "energy per formula unit of product (kcal/mol)": "-39"}
{"element": "Tm", "reaction": "3 Tm2O3 + WO3 -> Tm6WO12", "energy per formula unit of product (kcal/mol)": "-35"}
{"element": "Lu", "reaction": "3 Lu2O3 + WO3 -> Lu6WO12", "energy per formula unit of product (kcal/mol)": "-29"}

---

Reactions of Au2O3 with oxides of the lanthanides (±0.17 eV)

element: Sm, Eu, Gd
reaction: 3 Sm2O3 + Au2O3 → 2 Sm3AuO6, 3 Eu2O3 + Au2O3 → 2 Eu3AuO6, 3 Gd2O3 + Au2O3 → 2 Gd3AuO6
energy per formula unit of product (eV): -1.05, -0.85, -0.96